## Relaxed crystal structures (calculated, machine-learned potential, ±0.03 eV/atom)

CsSc3F10
Space group Pmma (No. 51), 28 atoms in the conventional cell
Cell: a = 8.023 Å, b = 7.555 Å, c = 6.752 Å
Cs ×2 at 0.7500 0.5000 0.0152; neighbours 16 F at 2.98–3.78 Å
Sc ×2 at 0.5000 0.0000 0.0000; neighbours 6 F at 2.01–2.03 Å
Sc ×4 at 0.5000 0.7303 0.5000; neighbours 7 F at 2.02–2.11 Å
F ×4 at 0.4823 0.5000 0.3286; neighbours 2 Sc at 2.09 Å, 2 Cs at 2.98–3.02 Å
F ×2 at 0.5000 0.0000 0.5000; neighbours 2 Sc at 2.04 Å
F ×8 at 0.0262 0.1948 0.1999; neighbours 2 Sc at 2.01–2.11 Å, 2 Cs at 3.26–3.43 Å
F ×4 at 0.7500 0.2773 0.4616; neighbours 2 Sc at 2.02 Å, 1 Cs at 3.45 Å
F ×2 at 0.7500 0.0000 0.0437; neighbours 2 Sc at 2.03 Å, 2 Cs at 3.78 Å
Volume 204.6 Å³ per formula unit, formation energy -4.148 eV/atom

Cs3ScF6
Space group Fm-3m (No. 225), 40 atoms in the conventional cell
Cell: a = 9.561 Å
Cs ×8 at 0.7500 0.2500 0.7500; neighbours 12 F at 3.40 Å
Cs ×4 at 0.0000 0.0000 0.0000; neighbours 6 F at 2.77 Å
Sc ×4 at 0.5000 0.0000 0.0000; neighbours 6 F at 2.01 Å
F ×24 at 0.7101 0.0000 0.0000; neighbours 1 Sc at 2.01 Å, 5 Cs at 2.77–3.40 Å
Volume 218.5 Å³ per formula unit, formation energy -3.551 eV/atom
Same arrangement of atoms: Cs3BiF6, Cs3CoF6, Cs3AsF6, Cs3AsI6

Cs3ScF6
Space group P4/mnc (No. 128), 20 atoms in the conventional cell
Cell: a = 6.637 Å, c = 9.751 Å
Cs ×4 at 0.0000 0.5000 0.2500; neighbours 12 F at 3.01–3.88 Å
Cs ×2 at 0.0000 0.0000 0.5000; neighbours 6 F at 2.85 Å
Sc ×2 at 0.0000 0.0000 0.0000; neighbours 6 F at 2.01 Å
F ×8 at 0.1356 0.2716 0.0000; neighbours 1 Sc at 2.01 Å, 5 Cs at 2.85–3.88 Å
F ×4 at 0.0000 0.0000 0.2076; neighbours 1 Sc at 2.02 Å, 5 Cs at 2.85–3.34 Å
Volume 214.8 Å³ per formula unit, formation energy -3.567 eV/atom

Cs2TlScF6
Space group Fm-3m (No. 225), 40 atoms in the conventional cell
Cell: a = 9.312 Å
Cs ×8 at 0.2500 0.2500 0.7500; neighbours 12 F at 3.31 Å
Sc ×4 at 0.0000 0.5000 0.5000; neighbours 6 F at 2.01 Å
Tl ×4 at 0.5000 0.0000 0.0000; neighbours 6 F at 2.65 Å
F ×24 at 0.7158 0.5000 0.0000; neighbours 1 Sc at 2.01 Å, 1 Tl at 2.65 Å, 4 Cs at 3.31 Å
Volume 201.8 Å³ per formula unit, formation energy -3.317 eV/atom
Same arrangement of atoms: RbK2VF6, Rb2CuFeF6, Cs2RbIrF6, Ba2CdMoO6

Cs3SiF7
Space group P4/mbm (No. 127), 22 atoms in the conventional cell
Cell: a = 8.187 Å, c = 6.106 Å
Cs ×4 at 0.1937 0.6937 0.5000; neighbours 10 F at 2.97–3.14 Å
Cs ×2 at 0.5000 0.5000 0.0000; neighbours 14 F at 3.05–3.57 Å
Si ×2 at 0.0000 0.5000 0.0000; neighbours 6 F at 1.69 Å
F ×8 at 0.3971 0.8971 0.8036; neighbours 1 Si at 1.69 Å, 5 Cs at 3.00–3.57 Å
F ×2 at 0.0000 0.0000 0.5000; neighbours 6 Cs at 2.97–3.05 Å
F ×4 at 0.8544 0.3544 0.0000; neighbours 1 Si at 1.69 Å, 4 Cs at 3.10–3.14 Å
Volume 204.6 Å³ per formula unit, formation energy -3.363 eV/atom
Same arrangement of atoms: Rb3GeF7, K3SiF7, Rb3NiF7, Cs3GeF7

Cs2SiF6
Space group Fm-3m (No. 225), 36 atoms in the conventional cell
Cell: a = 8.787 Å
Cs ×8 at 0.7500 0.2500 0.2500; neighbours 12 F at 3.15 Å
Si ×4 at 0.5000 0.0000 0.0000; neighbours 6 F at 1.69 Å
F ×24 at 0.0000 0.0000 0.3077; neighbours 1 Si at 1.69 Å, 4 Cs at 3.15 Å
Volume 169.6 Å³ per formula unit, formation energy -3.460 eV/atom
Same arrangement of atoms: Rb2NiF6, Rb2SiF6, Cs2MnF6, Ba2OsH6